Relaxed crystal structure (computed, ±0.05 eV per atom)

### Sc2RuAl
Space group Fm-3m (No. 225), 16 atoms in the conventional cell
Cell: a = 6.552 Å
Sc ×8; neighbours 4 Ru at 2.84 Å, 4 Al at 2.84 Å, 6 Sc at 3.28 Å
Al ×4; neighbours 8 Sc at 2.84 Å, 6 Ru at 3.28 Å
Ru ×4; neighbours 8 Sc at 2.84 Å, 6 Al at 3.28 Å
Volume 70.3 Å³ per formula unit, formation energy -2.09 eV per formula unit

* * *

Relaxed crystal structures

### Ru2AlSi
Space group Fm-3m (No. 225), 16 atoms in the conventional cell
Cell: a = 5.860 Å
Al ×4 at 0.5000 0.5000 0.5000; neighbours 8 Ru at 2.54 Å
Si ×4 at 0.0000 0.0000 0.0000; neighbours 8 Ru at 2.54 Å
Ru ×8 at 0.7500 0.2500 0.7500; neighbours 4 Si at 2.54 Å, 4 Al at 2.54 Å, 6 Ru at 2.93 Å
Volume 50.3 Å³ per formula unit, formation energy -2.73 eV per formula unit
Same arrangement of atoms: Yb2TlSn, Lu2IrZn, LiEu2Ir, Y2AuGa

---

### Sm3Ru4Al12
Space group P6_3/mmc (No. 194), 38 atoms in the conventional cell
Cell: a = 8.800 Å, c = 9.544 Å
Sm ×6 at 0.3840 0.1920 0.7500; neighbours 11 Al at 2.93–3.19 Å, 6 Ru at 3.36–3.78 Å, 2 Sm at 3.73 Å
Al ×4 at 0.6667 0.3333 0.5099; neighbours 3 Ru at 2.54 Å, 6 Al at 2.73–2.95 Å, 3 Sm at 3.14 Å
Al ×12 at 0.3246 0.1623 0.0758; neighbours 3 Ru at 2.58–2.67 Å, 6 Al at 2.73–2.98 Å, 3 Sm at 3.14–3.19 Å
Al ×6 at 0.1232 0.5616 0.7500; neighbours 2 Ru at 2.56 Å, 8 Al at 2.77–2.95 Å, 2 Sm at 3.04 Å
Al ×2 at 0.0000 0.0000 0.7500; neighbours 2 Ru at 2.39 Å, 3 Sm at 2.93 Å, 6 Al at 2.98 Å
Ru ×6 at 0.0000 0.5000 0.5000; neighbours 8 Al at 2.54–2.67 Å, 4 Sm at 3.36 Å
Ru ×2 at 0.0000 0.0000 0.5000; neighbours 8 Al at 2.39–2.58 Å, 6 Sm at 3.78 Å
Volume 320.0 Å³ per formula unit, formation energy -12.80 eV per formula unit
Same arrangement of atoms: Pr3Os4Al12, U3Fe4Al12, Dy3Ru4Al12, Tb3Ru4Al12

---

### Ru2AlSn
Space group Fm-3m (No. 225), 16 atoms in the conventional cell
Cell: a = 6.162 Å
Al ×4 at 0.0000 0.0000 0.5000; neighbours 8 Ru at 2.67 Å, 6 Sn at 3.08 Å
Sn ×4 at 0.0000 0.0000 0.0000; neighbours 8 Ru at 2.67 Å, 6 Al at 3.08 Å
Ru ×8 at 0.7500 0.7500 0.2500; neighbours 4 Sn at 2.67 Å, 4 Al at 2.67 Å, 6 Ru at 3.08 Å
Volume 58.5 Å³ per formula unit, formation energy -1.71 eV per formula unit
Same arrangement of atoms: TiNi2Zn, Sc2RhCu, MgYAg2, VCo2Si